CsCaMg6 polymorphs (calculated, machine-learned potential, ±7 meV/atom)

1) P2_1, 241.9 Å³ per formula unit, relative energy 0 meV/atom
   Cs: 2 Cs at 3.48 Å, 10 Mg at 3.69–4.05 Å, 3 Ca at 3.81–5.18 Å
   Ca: 9 Mg at 3.40–3.94 Å, 2 Ca at 3.48 Å, 3 Cs at 3.81–5.18 Å
   Mg: 9 Mg at 3.08–3.48 Å, 1 Cs at 3.69 Å, 1 Ca at 3.94 Å
   Mg: 11 Mg at 3.15–3.48 Å, 1 Cs at 3.91 Å
   Mg: 7 Mg at 3.06–3.48 Å, 2 Ca at 3.40 Å, 2 Cs at 3.83 Å
   Mg: 8 Mg at 3.16–3.48 Å, 2 Ca at 3.56 Å, 2 Cs at 4.03–4.05 Å
   Mg: 7 Mg at 3.08–3.48 Å, 2 Ca at 3.43 Å, 2 Cs at 3.87–3.89 Å
   Mg: 8 Mg at 3.06–3.48 Å, 2 Ca at 3.44 Å, 2 Cs at 3.98–4.01 Å
2) Amm2, 245.5 Å³ per formula unit, relative energy 128 meV/atom
   Cs: 12 Mg at 3.35–4.20 Å, 2 Ca at 3.69 Å, 2 Cs at 5.54 Å
   Ca: 10 Mg at 3.31–3.77 Å, 2 Cs at 3.69 Å
   Mg: 6 Mg at 3.00–3.50 Å, 2 Ca at 3.38–3.65 Å, 2 Cs at 3.60 Å
   Mg: 4 Mg at 3.39–3.48 Å, 2 Ca at 3.77 Å, 2 Cs at 4.20 Å
   Mg: 4 Mg at 3.17–3.50 Å, 2 Ca at 3.31 Å, 2 Cs at 3.35–3.70 Å
   Mg: 8 Mg at 3.37–3.39 Å, 2 Cs at 3.84 Å

---

CsCdCl3 polymorphs

1) P6_3/mmc, 142.5 Å³ per formula unit, relative energy 0 meV/atom; a = 7.344 Å, c = 18.309 Å
   Cs (0.667, 0.333, 0.586): 12 Cl at 3.67–3.75 Å
   Cs (0.000, 0.000, 0.750): 12 Cl at 3.67–3.73 Å
   Cd (0.333, 0.667, 0.839): 6 Cl at 2.58–2.63 Å
   Cd (0.000, 0.000, 0.000): 6 Cl at 2.59 Å
   Cl (0.166, 0.332, 0.582): 2 Cd at 2.58 Å, 4 Cs at 3.67–3.75 Å
   Cl (0.495, 0.505, 0.750): 2 Cd at 2.63 Å, 4 Cs at 3.67–3.70 Å

2) Pm-3m, 139.9 Å³ per formula unit, relative energy 0 meV/atom; a = 5.192 Å
   Cs (0.000, 0.000, 0.000): 12 Cl at 3.67 Å
   Cd (0.500, 0.500, 0.500): 6 Cl at 2.60 Å
   Cl (0.000, 0.500, 0.500): 2 Cd at 2.60 Å, 4 Cs at 3.67 Å

---

CsClO3 polymorphs (±3 kJ/mol)

1) P2_1/m, 105.6 Å³ per formula unit, relative energy 10.4 kJ/mol
   Cs: 9 O at 3.09–3.27 Å, 7 Cl at 3.84–4.20 Å
   Cl: 3 O at 1.48 Å, 7 Cs at 3.84–4.20 Å
   O: 1 Cl at 1.48 Å, 3 Cs at 3.09–3.23 Å
   O: 1 Cl at 1.48 Å, 3 Cs at 3.12–3.27 Å

2) Pmn2_1, 93.4 Å³ per formula unit, relative energy 0.3 kJ/mol
   Cs: 12 O at 3.17–3.46 Å, 8 Cl at 3.71–4.20 Å
   Cl: 3 O at 1.49 Å, 8 Cs at 3.71–4.20 Å
   O: 1 Cl at 1.49 Å, 4 Cs at 3.19–3.42 Å
   O: 1 Cl at 1.49 Å, 4 Cs at 3.17–3.46 Å

3) R3m, 93.6 Å³ per formula unit, relative energy 0.0 kJ/mol
   Cs: 12 O at 3.17–3.47 Å, 8 Cl at 3.75–4.33 Å
   Cl: 3 O at 1.49 Å, 8 Cs at 3.75–4.33 Å
   O: 1 Cl at 1.49 Å, 4 Cs at 3.17–3.47 Å

---

CsCoH18N6Cl4O8 polymorphs (±7 meV/atom)

1) P1, 466.6 Å³ per formula unit, energy above the lowest 119 meV/atom
   Cs: 6 O at 3.09–3.66 Å, 6 Cl at 3.42–4.46 Å, 2 N at 3.63–3.80 Å
   Co: 3 N at 1.80–1.85 Å, 1 O at 2.02 Å
   H: 1 N at 1.01–1.06 Å
   N: 2 to 4 H at 1.01–1.06 Å, 0 to 1 Co at 1.80–1.85 Å, 0 to 1 Cs at 3.63–3.80 Å
   Cl: 0 to 4 O at 1.43–1.47 Å, 1 to 2 Cs at 3.42–4.46 Å
   O: 1 Cl at 1.43–1.47 Å, 0 to 1 Cs at 3.09–3.66 Å, 0 to 1 Co at 2.02 Å
2) P1, 470.5 Å³ per formula unit, energy above the lowest 134 meV/atom
   Cs: 6 O at 3.14–3.42 Å, 6 Cl at 3.41–4.45 Å, 1 N at 3.69 Å
   Co: 3 N at 1.84–1.96 Å, 1 O at 2.10 Å
   H: 1 N at 1.02–1.08 Å
   N: 2 to 4 H at 1.02–1.08 Å, 0 to 1 Co at 1.84–1.96 Å, 0 to 1 Cs at 3.69 Å
   Cl: 0 to 4 O at 1.43–1.47 Å, 1 to 2 Cs at 3.41–4.45 Å
   O: 1 Cl at 1.43–1.47 Å, 0 to 1 Cs at 3.14–3.42 Å, 0 to 1 Co at 2.10 Å
3) R-3, 400.6 Å³ per formula unit, energy above the lowest 0 meV/atom
   Cs: 6 O at 3.06 Å, 8 Cl at 3.52–4.22 Å
   Co: 6 N at 1.96 Å
   H: 1 N at 1.02 Å
   N: 3 H at 1.02 Å, 1 Co at 1.96 Å
   Cl: 1 to 3 Cs at 3.52–4.22 Å, 0 to 4 O at 1.44 Å
   O: 1 Cl at 1.44 Å, 0 to 1 Cs at 3.06 Å

---

CsCoO2 polymorphs

a) Cmce, 75.1 Å³ per formula unit, energy above the lowest 0 meV/atom
   Cs: 10 O at 3.01–3.75 Å
   Co: 4 O at 1.82–1.89 Å
   O: 2 Co at 1.89 Å, 4 Cs at 3.01–3.11 Å
   O: 2 Co at 1.82 Å, 6 Cs at 3.16–3.75 Å
b) C2/c, 75.1 Å³ per formula unit, energy above the lowest 0 meV/atom
   Cs: 10 O at 3.01–3.81 Å
   Co: 4 O at 1.81–1.90 Å
   O: 2 Co at 1.89 Å, 4 Cs at 3.01–3.12 Å
   O: 2 Co at 1.82 Å, 6 Cs at 3.16–3.81 Å
   O: 2 Co at 1.81 Å, 6 Cs at 3.16–3.72 Å
c) P2_12_12_1, 70.4 Å³ per formula unit, energy above the lowest 15 meV/atom
   Cs: 12 O at 3.08–3.87 Å
   Co: 4 O at 1.84 Å
   O: 2 Co at 1.84 Å, 6 Cs at 3.08–3.86 Å
   O: 2 Co at 1.84 Å, 6 Cs at 3.08–3.87 Å
d) Fd-3m, 74.2 Å³ per formula unit, energy above the lowest 44 meV/atom
   Cs: 12 O at 3.48 Å
   Co: 4 O at 1.82 Å
   O: 2 Co at 1.82 Å, 6 Cs at 3.48 Å

---

CsCr2S4 polymorphs (±5 kJ/mol)

a) P-1, 163.9 Å³ per formula unit, relative energy 16.2 kJ/mol; a = 3.540 Å, b = 5.719 Å, c = 8.442 Å, α = 78.2 °, β = 78.3 °, γ = 88.0 °
   Cs: 8 S at 3.35–4.14 Å
   Cr: 6 S at 2.35–2.42 Å
   S: 3 Cr at 2.35–2.42 Å, 2 Cs at 3.35–4.14 Å

b) Pmmn, 165.1 Å³ per formula unit, relative energy 0.0 kJ/mol; a = 6.785 Å, b = 16.531 Å, c = 5.890 Å
   Cs: 6 S at 3.34–3.47 Å
   Cr: 6 S at 2.37–2.39 Å
   S: 3 Cr at 2.37–2.39 Å, 1 to 2 Cs at 3.34–3.47 Å

c) Pnma, 156.4 Å³ per formula unit, relative energy 76.9 kJ/mol; a = 13.881 Å, b = 3.502 Å, c = 12.874 Å
   Cs: 9 S at 3.34–3.88 Å
   Cr: 5 to 6 S at 2.30–2.46 Å
   S: 2 to 3 Cr at 2.30–2.46 Å, 2 to 3 Cs at 3.34–3.88 Å

d) P1, 154.6 Å³ per formula unit, relative energy 132.1 kJ/mol; a = 6.369 Å, b = 7.145 Å, c = 7.579 Å, α = 105.1 °, β = 94.9 °, γ = 109.0 °
   Cs: 11 to 12 S at 3.14–4.48 Å
   Cr: 4 to 6 S at 2.23–2.55 Å
   S: 0 to 1 S at 2.10 Å, 2 to 3 Cr at 2.23–2.55 Å, 2 to 4 Cs at 3.14–4.48 Å